Polymorphs of Mo2Ni3Si (calculated, ±0.9 kcal/mol)

1) P6_3/mmc, 72.6 Å³ per formula unit, relative energy 0.0 kcal/mol
   Si: 6 Ni at 2.33 Å, 6 Mo at 2.77 Å
   Ni: 4 Ni at 2.32–2.40 Å, 2 Si at 2.33 Å, 6 Mo at 2.71–2.74 Å
   Mo: 9 Ni at 2.71–2.74 Å, 3 Si at 2.77 Å, 4 Mo at 2.78–2.90 Å
2) Amm2, 72.8 Å³ per formula unit, relative energy 11.1 kcal/mol
   Si: 4 Ni at 2.25–2.45 Å, 2 Si at 2.34–2.41 Å, 6 Mo at 2.71–2.79 Å
   Ni: 4 Si at 2.25–2.45 Å, 2 Ni at 2.38 Å, 6 Mo at 2.69–2.78 Å
   Ni: 6 Ni at 2.31–2.41 Å, 6 Mo at 2.70–2.74 Å
   Ni: 6 Ni at 2.31–2.38 Å, 6 Mo at 2.71–2.76 Å
   Ni: 2 Si at 2.27 Å, 4 Ni at 2.37–2.41 Å, 6 Mo at 2.71–2.81 Å
   Mo: 10 Ni at 2.69–2.81 Å, 2 Si at 2.75 Å, 4 Mo at 2.78–2.91 Å
   Mo: 8 Ni at 2.70–2.78 Å, 4 Si at 2.71–2.79 Å, 4 Mo at 2.83–2.91 Å

Polymorphs of Mo2O5 (±1.1 kcal/mol)

1) Pbam, 82.2 Å³ per formula unit, relative energy 4.1 kcal/mol; a = 5.964 Å, b = 7.340 Å, c = 3.758 Å
   Mo (0.771, 0.378, 0.000): 6 O at 1.85–2.06 Å
   O (0.783, 0.370, 0.500): 2 Mo at 1.88 Å
   O (0.113, 0.358, 0.000): 3 Mo at 1.97–2.06 Å
   O (0.500, 0.500, 0.000): 2 Mo at 1.85 Å

2) Pmmn, 93.7 Å³ per formula unit, relative energy 0.0 kcal/mol; a = 3.841 Å, b = 12.160 Å, c = 4.014 Å; origin choice 2
   Mo (0.750, 0.600, 0.395): 6 O at 1.70–2.31 Å
   O (0.750, 0.750, 0.472): 2 Mo at 1.86 Å
   O (0.750, 0.600, 0.971): 2 Mo at 1.70–2.31 Å
   O (0.250, 0.566, 0.495): 3 Mo at 2.00–2.06 Å

Polymorphs of Mo2P3O12 (±11 kJ/mol)

1) P2_1/c, 217.6 Å³ per formula unit, relative energy 39.3 kJ/mol; a = 8.454 Å, b = 8.698 Å, c = 14.498 Å, β = 125.3 °
   Mo: 6 O at 1.86–2.04 Å
   P: 4 O at 1.50–1.58 Å
   O: 1 P at 1.50–1.58 Å, 1 Mo at 1.86–2.04 Å

2) P-1, 230.8 Å³ per formula unit, relative energy 42.9 kJ/mol; a = 8.480 Å, b = 8.532 Å, c = 8.770 Å, α = 61.3 °, β = 61.9 °, γ = 60.7 °
   Mo: 6 O at 1.86–2.04 Å
   P: 4 O at 1.50–1.57 Å
   O: 1 P at 1.50–1.57 Å, 1 Mo at 1.86–2.04 Å

3) P2_1/c, 244.3 Å³ per formula unit, relative energy 0.0 kJ/mol; a = 8.769 Å, b = 9.032 Å, c = 12.341 Å, β = 91.0 °
   Mo: 6 O at 1.73–2.05 Å
   P: 4 O at 1.50–1.59 Å
   O: 0 to 2 P at 1.50–1.59 Å, 0 to 2 Mo at 1.73–2.05 Å

4) P1, 233.3 Å³ per formula unit, relative energy 47.8 kJ/mol; a = 8.627 Å, b = 8.629 Å, c = 8.778 Å, α = 60.7 °, β = 60.6 °, γ = 60.1 °
   Mo: 6 O at 1.86–2.04 Å
   P: 4 O at 1.50–1.57 Å
   O: 1 P at 1.50–1.57 Å, 1 Mo at 1.86–2.04 Å

Polymorphs of Mo2P4O15 (±3 kcal/mol)

A) Pc, 289.1 Å³ per formula unit, relative energy 0.0 kcal/mol; a = 8.289 Å, b = 6.658 Å, c = 10.884 Å, β = 105.7 °
   Mo: 6 O at 1.65–2.16 Å
   P: 4 O at 1.48–1.59 Å
   O: 0 to 2 P at 1.48–1.59 Å, 0 to 1 Mo at 1.65–2.16 Å

B) P2_1, 303.4 Å³ per formula unit, relative energy 239.3 kcal/mol; a = 8.110 Å, b = 8.366 Å, c = 9.577 Å, β = 110.9 °
   Mo: 5 O at 1.65–2.14 Å
   P: 3 to 4 O at 1.50–1.68 Å, 0 to 1 P at 2.42 Å
   O: 0 to 2 P at 1.50–1.68 Å, 0 to 1 Mo at 1.65–2.14 Å, 0 to 1 O at 1.21 Å

Polymorphs of Mo2Se3S (±4 kJ/mol)

a) P3m1, 154.9 Å³ per formula unit, energy above the lowest 0.4 kJ/mol; a = 3.242 Å, c = 34.025 Å
   Mo: 0 to 6 Se at 2.51 Å, 0 to 6 S at 2.42 Å
   Se: 3 Mo at 2.51 Å
   S: 3 Mo at 2.42 Å
b) P3m1, 156.8 Å³ per formula unit, energy above the lowest 0.0 kJ/mol; a = 3.241 Å, c = 34.468 Å
   Mo: 0 to 6 S at 2.42 Å, 0 to 6 Se at 2.51 Å
   Se: 3 Mo at 2.51 Å
   S: 3 Mo at 2.42 Å

Polymorphs of Mo2Te2SeS (±0.9 kcal/mol)

A) P3m1, 175.8 Å³ per formula unit, relative energy 0.3 kcal/mol; a = 3.353 Å, c = 36.107 Å
   Te: 3 Mo at 2.68 Å
   Mo: 0 to 6 S at 2.45 Å, 0 to 6 Te at 2.68 Å, 0 to 6 Mo at 3.35 Å, 0 to 6 Se at 2.54 Å
   Se: 3 Mo at 2.54 Å
   S: 3 Mo at 2.45 Å

B) P3m1, 179.2 Å³ per formula unit, relative energy 0.0 kcal/mol; a = 3.353 Å, c = 36.804 Å
   Te: 3 Mo at 2.69 Å
   Mo: 0 to 6 S at 2.45 Å, 0 to 6 Te at 2.69 Å, 0 to 6 Mo at 3.35 Å, 0 to 6 Se at 2.54 Å
   Se: 3 Mo at 2.54 Å
   S: 3 Mo at 2.45 Å

C) P3m1, 169.9 Å³ per formula unit, relative energy 0.3 kcal/mol; a = 3.356 Å, c = 34.834 Å
   Te: 3 Mo at 2.69 Å
   Mo: 0 to 6 Te at 2.69 Å, 0 to 6 Mo at 3.36 Å, 0 to 6 Se at 2.54 Å, 0 to 6 S at 2.45 Å
   Se: 3 Mo at 2.54 Å
   S: 3 Mo at 2.45 Å

D) P3m1, 173.4 Å³ per formula unit, relative energy 0.1 kcal/mol; a = 3.357 Å, c = 35.530 Å
   Te: 3 Mo at 2.69 Å
   Mo: 0 to 6 Se at 2.54 Å, 0 to 6 S at 2.45 Å, 0 to 6 Te at 2.69 Å, 0 to 6 Mo at 3.36 Å
   Se: 3 Mo at 2.54 Å
   S: 3 Mo at 2.45 Å

E) P3m1, 173.3 Å³ per formula unit, relative energy 0.3 kcal/mol; a = 3.354 Å, c = 35.569 Å
   Te: 3 Mo at 2.69 Å
   Mo: 0 to 6 Se at 2.54 Å, 0 to 6 Te at 2.69 Å, 0 to 6 Mo at 3.35 Å, 0 to 6 S at 2.45 Å
   Se: 3 Mo at 2.54 Å
   S: 3 Mo at 2.45 Å

F) P3m1, 175.3 Å³ per formula unit, relative energy 0.2 kcal/mol; a = 3.354 Å, c = 35.988 Å
   Te: 3 Mo at 2.69 Å
   Mo: 0 to 6 S at 2.45 Å, 0 to 6 Se at 2.54 Å, 0 to 6 Te at 2.69 Å, 0 to 6 Mo at 3.35 Å
   Se: 3 Mo at 2.54 Å
   S: 3 Mo at 2.45 Å